## Crystal structures (computed, ±0.03 eV per atom)

### Li9Mn7O16
Space group P-1 (No. 2), 32 atoms in the conventional cell
Cell: a = 5.005 Å, b = 7.506 Å, c = 7.931 Å, α = 100.17 °, β = 99.46 °, γ = 103.20 °
Li ×2 at 0.5241 0.7551 0.7728
Li ×2 at 0.4962 0.6258 0.3689
Li ×1 at 0.5000 0.0000 0.5000
Li ×2 at 0.5037 0.8873 0.1172
Li ×1 at 0.5000 0.5000 0.0000
Li ×1 at 0.0000 0.0000 0.0000
Mn ×2 at 0.0143 0.6299 0.8789
Mn ×1 at 0.0000 0.5000 0.5000
Mn ×2 at 0.0066 0.2485 0.7575
Mn ×2 at 0.9954 0.1231 0.3679
O ×2 at 0.7874 0.7436 0.0175
O ×2 at 0.7679 0.6308 0.6169
O ×2 at 0.7706 0.0069 0.7409
O ×2 at 0.7661 0.8794 0.3601
O ×2 at 0.7952 0.2544 0.5215
O ×2 at 0.7514 0.1415 0.1263
O ×2 at 0.7617 0.5082 0.2418
O ×2 at 0.7730 0.3793 0.8610
Volume 278.9 Å³ per formula unit, formation energy -69.76 eV per formula unit

### Li7Mn5O12
Space group Cm (No. 8), 48 atoms in the conventional cell
Cell: a = 28.875 Å, b = 2.817 Å, c = 5.206 Å, β = 96.90 °
Li ×2 at 0.4261 0.0000 0.7805
Li ×2 at 0.2470 0.0000 0.2500
Li ×2 at 0.0734 0.0000 0.6898
Li ×2 at 0.4335 0.5000 0.3318
Li ×2 at 0.2450 0.5000 0.7249
Li ×2 at 0.0769 0.5000 0.2120
Li ×2 at 0.0009 0.5000 0.5137
Mn ×2 at 0.4999 0.5000 0.0018
Mn ×2 at 0.3337 0.5000 0.5107
Mn ×2 at 0.1659 0.5000 0.9827
Mn ×2 at 0.3344 0.0000 0.0131
Mn ×2 at 0.1642 0.0000 0.4820
O ×2 at 0.4615 0.0000 0.1251
O ×2 at 0.2944 0.0000 0.6134
O ×2 at 0.1292 0.0000 0.0957
O ×2 at 0.4624 0.5000 0.6775
O ×2 at 0.2995 0.5000 0.1591
O ×2 at 0.1273 0.5000 0.5961
O ×2 at 0.3713 0.0000 0.4053
O ×2 at 0.2070 0.0000 0.8857
O ×2 at 0.0374 0.0000 0.3261
O ×2 at 0.3661 0.5000 0.8573
O ×2 at 0.2052 0.5000 0.3860
O ×2 at 0.0372 0.5000 0.8797
Volume 210.2 Å³ per formula unit, formation energy -50.84 eV per formula unit

### Li3Mn4O8
Space group P-1 (No. 2), 15 atoms in the conventional cell
Cell: a = 5.648 Å, b = 5.720 Å, c = 5.849 Å, α = 117.70 °, β = 118.07 °, γ = 91.48 °
Li ×1 at 0.5000 0.0000 0.5000
Li ×1 at 0.0000 0.5000 0.0000
Li ×1 at 0.5000 0.0000 0.0000
Mn ×1 at 0.5000 0.5000 0.5000
Mn ×1 at 0.0000 0.5000 0.5000
Mn ×1 at 0.0000 0.0000 0.0000
Mn ×1 at 0.5000 0.5000 0.0000
O ×2 at 0.7557 0.7307 0.5074
O ×2 at 0.2892 0.2915 0.0598
O ×2 at 0.2567 0.7201 0.4970
O ×2 at 0.2331 0.7107 0.9452
Volume 140.2 Å³ per formula unit, formation energy -31.38 eV per formula unit

### Li3Mn5O10
Space group P-1 (No. 2), 18 atoms in the conventional cell
Cell: a = 5.049 Å, b = 5.145 Å, c = 7.495 Å, α = 70.74 °, β = 70.62 °, γ = 79.42 °
Li ×2 at 0.5029 0.7777 0.4262
Li ×1 at 0.0000 0.5000 0.5000
Mn ×2 at 0.0022 0.8903 0.6958
Mn ×1 at 0.5000 0.0000 0.0000
Mn ×2 at 0.9770 0.3092 0.8995
O ×2 at 0.2244 0.9330 0.8511
O ×2 at 0.7789 0.8907 0.5357
O ×2 at 0.7701 0.6892 0.9510
O ×2 at 0.2422 0.7915 0.2345
O ×2 at 0.1922 0.5505 0.6646
Volume 172.8 Å³ per formula unit, formation energy -36.97 eV per formula unit

### Li3Mn2O5
Space group P-1 (No. 2), 20 atoms in the conventional cell
Cell: a = 5.128 Å, b = 5.819 Å, c = 6.376 Å, α = 104.46 °, β = 95.66 °, γ = 109.58 °
Li ×1 at 0.0000 0.0000 0.5000
Li ×1 at 0.0000 0.5000 0.5000
Li ×2 at 0.3886 0.7948 0.3098
Li ×2 at 0.2092 0.3971 0.9007
Mn ×2 at 0.4011 0.3008 0.3020
Mn ×2 at 0.8018 0.1049 0.1024
O ×2 at 0.6738 0.6397 0.4080
O ×2 at 0.4799 0.2428 0.0118
O ×2 at 0.1149 0.4202 0.2036
O ×2 at 0.8792 0.0394 0.8011
O ×2 at 0.3228 0.8386 0.6246
Volume 85.0 Å³ per formula unit, formation energy -21.85 eV per formula unit

### Li4Mn3O7
Space group P-1 (No. 2), 28 atoms in the conventional cell
Cell: a = 4.961 Å, b = 5.870 Å, c = 8.572 Å, α = 89.28 °, β = 85.80 °, γ = 77.29 °
Li ×1 at 0.5000 0.0000 0.5000
Li ×2 at 0.0820 0.8526 0.3624
Li ×2 at 0.3530 0.2976 0.7851
Li ×2 at 0.2140 0.5742 0.0753
Li ×1 at 0.5000 0.5000 0.5000
Mn ×2 at 0.9364 0.6263 0.6395
Mn ×2 at 0.6317 0.2292 0.2206
Mn ×2 at 0.2092 0.0748 0.0729
O ×2 at 0.8180 0.6523 0.4338
O ×2 at 0.3305 0.5349 0.2909
O ×2 at 0.2094 0.8115 0.5857
O ×2 at 0.6704 0.9229 0.7128
O ×2 at 0.9134 0.3962 0.1594
O ×2 at 0.4898 0.2427 0.0127
O ×2 at 0.0685 0.0987 0.8707
Volume 121.4 Å³ per formula unit, formation energy -30.49 eV per formula unit

### Li4Mn3O7
Space group P-1 (No. 2), 28 atoms in the conventional cell
Cell: a = 6.367 Å, b = 6.380 Å, c = 6.815 Å, α = 73.57 °, β = 71.08 °, γ = 71.92 °
Li ×2 at 0.8574 0.9225 0.2291
Li ×2 at 0.4381 0.2108 0.3437
Li ×2 at 0.2960 0.6431 0.0793
Li ×1 at 0.0000 0.5000 0.5000
Li ×1 at 0.5000 0.0000 0.0000
Mn ×2 at 0.9199 0.7140 0.8536
Mn ×2 at 0.2170 0.8605 0.4205
Mn ×2 at 0.3585 0.4212 0.7218
O ×2 at 0.8229 0.0317 0.8561
O ×2 at 0.0991 0.1585 0.4754
O ×2 at 0.3757 0.3243 0.0434
O ×2 at 0.5234 0.8780 0.3312
O ×2 at 0.2393 0.7445 0.7208
O ×2 at 0.9531 0.5979 0.1837
O ×2 at 0.6735 0.4398 0.6166
Volume 121.9 Å³ per formula unit, formation energy -30.46 eV per formula unit

### Li5MnO5
Space group C2 (No. 5), 22 atoms in the conventional cell
Cell: a = 9.118 Å, b = 4.040 Å, c = 5.542 Å, β = 107.23 °
Li ×4 at 0.8086 0.4954 0.1417
Li ×4 at 0.7975 0.4842 0.6592
Li ×2 at 0.0000 0.0071 0.5000
Mn ×2 at 0.5000 0.4311 0.0000
O ×4 at 0.8603 0.0219 0.1606
O ×2 at 0.0000 0.5153 0.0000
O ×4 at 0.8451 0.9780 0.6835
Volume 97.5 Å³ per formula unit, formation energy -21.48 eV per formula unit